# Crystal structure (calculated, ±1.2 kcal/mol per atom)

Sm3Si6N11
Space group P4bm (No. 100), 40 atoms in the conventional cell
Cell: a = 9.972 Å, c = 4.827 Å
Sm ×2 at 0.5000 0.5000 0.9820
Sm ×4 at 0.8185 0.3185 0.9999
Si ×4 at 0.3819 0.8819 0.0429
Si ×8 at 0.7089 0.5789 0.5322
N ×2 at 0.5000 0.0000 0.0756
N ×4 at 0.3477 0.8477 0.6948
N ×8 at 0.7266 0.5766 0.1768
N ×8 at 0.5800 0.6804 0.6500
Volume 240.0 Å³ per formula unit, formation energy -671 kcal/mol
Same arrangement of atoms: Y3Si6N11, La3Si6N11, Pr3Si6N11, Zr3Si6N11